Crystal structures of RbMg14Hf (computed, machine-learned potential, ±7 meV/atom)

1) P-6m2, 391.5 Å³ per formula unit, energy above the lowest 29 meV/atom; a = 6.577 Å, c = 10.450 Å
   Rb (0.000, 0.000, 0.000): 12 Mg at 3.29–3.40 Å
   Hf (0.000, 0.000, 0.500): 12 Mg at 3.09–3.29 Å
   Mg (0.011, 0.506, 0.000): 10 Mg at 3.18–3.40 Å, 2 Rb at 3.29 Å
   Mg (0.997, 0.499, 0.500): 10 Mg at 3.08–3.32 Å, 2 Hf at 3.29 Å
   Mg (0.169, 0.831, 0.268): 10 Mg at 3.08–3.36 Å, 1 Hf at 3.09 Å, 1 Rb at 3.40 Å
   Mg (0.667, 0.333, 0.244): 12 Mg at 3.22–3.30 Å

2) P4/mmm, 388.5 Å³ per formula unit, energy above the lowest 0 meV/atom; a = 6.749 Å, c = 8.530 Å
   Rb (0.000, 0.000, 0.000): 14 Mg at 3.37–4.26 Å, 4 Hf at 4.77 Å
   Hf (0.500, 0.500, 0.000): 12 Mg at 3.14–3.37 Å, 4 Rb at 4.77 Å
   Mg (0.000, 0.000, 0.500): 12 Mg at 3.27–3.37 Å, 2 Rb at 4.26 Å
   Mg (0.500, 0.500, 0.500): 12 Mg at 3.02–3.37 Å
   Mg (0.500, 0.000, 0.000): 8 Mg at 3.26 Å, 2 Hf at 3.37 Å, 2 Rb at 3.37 Å
   Mg (0.500, 0.000, 0.500): 12 Mg at 3.15–3.37 Å
   Mg (0.268, 0.732, 0.260): 8 Mg at 3.02–3.27 Å, 1 Hf at 3.14 Å, 1 Rb at 3.39 Å

---

Relaxed crystal structures (±0.05 eV/atom)

RbMg14Hf
Space group P4/mmm (No. 123), 16 atoms in the conventional cell
Cell: a = 6.749 Å, c = 8.530 Å
Rb ×1 at 0.0000 0.0000 0.0000; neighbours 14 Mg at 3.37–4.26 Å, 4 Hf at 4.77 Å
Hf ×1 at 0.5000 0.5000 0.0000; neighbours 12 Mg at 3.14–3.37 Å, 4 Rb at 4.77 Å
Mg ×1 at 0.0000 0.0000 0.5000; neighbours 12 Mg at 3.27–3.37 Å, 2 Rb at 4.26 Å
Mg ×1 at 0.5000 0.5000 0.5000; neighbours 12 Mg at 3.02–3.37 Å
Mg ×2 at 0.5000 0.0000 0.0000; neighbours 8 Mg at 3.26 Å, 2 Hf at 3.37 Å, 2 Rb at 3.37 Å
Mg ×2 at 0.5000 0.0000 0.5000; neighbours 12 Mg at 3.15–3.37 Å
Mg ×8 at 0.2678 0.7322 0.2603; neighbours 8 Mg at 3.02–3.27 Å, 1 Hf at 3.14 Å, 1 Rb at 3.39 Å
Volume 388.5 Å³ per formula unit, formation energy 0.145 eV/atom

Na2BiBPO7
Space group P2_1/m (No. 11), 24 atoms in the conventional cell
Cell: a = 5.432 Å, b = 6.868 Å, c = 9.326 Å, β = 91.13 °
Na ×4 at 0.7872 0.4985 0.7764; neighbours 6 O at 2.36–2.65 Å
Bi ×2 at 0.3262 0.7500 0.6168; neighbours 5 O at 2.18–2.42 Å
B ×2 at 0.2886 0.7500 0.8994; neighbours 3 O at 1.35–1.38 Å
P ×2 at 0.2575 0.2500 0.6057; neighbours 4 O at 1.51–1.58 Å
O ×2 at 0.7276 0.2500 0.9534; neighbours 1 B at 1.38 Å, 2 Na at 2.40 Å
O ×2 at 0.5041 0.7500 0.8281; neighbours 1 B at 1.36 Å, 1 Bi at 2.18 Å, 2 Na at 2.37 Å
O ×2 at 0.0710 0.7500 0.8268; neighbours 1 B at 1.35 Å, 2 Na at 2.36 Å, 1 Bi at 2.42 Å
O ×4 at 0.4041 0.4286 0.6598; neighbours 1 P at 1.54 Å, 1 Bi at 2.28 Å, 1 Na at 2.38 Å
O ×2 at 0.7284 0.7500 0.5629; neighbours 1 P at 1.58 Å, 1 Bi at 2.25 Å, 2 Na at 2.65 Å
O ×2 at 0.9919 0.2500 0.6498; neighbours 1 P at 1.51 Å, 2 Na at 2.37 Å
Volume 173.9 Å³ per formula unit, formation energy -2.080 eV/atom

SrFe3P4O14
Space group P2_1/c (No. 14), 44 atoms in the conventional cell
Cell: a = 7.517 Å, b = 7.713 Å, c = 9.529 Å, β = 112.12 °
Sr ×2 at 0.5000 0.5000 0.5000; neighbours 10 O at 2.56–3.35 Å
Fe ×4 at 0.1895 0.6236 0.0288; neighbours 6 O at 2.07–2.25 Å
Fe ×2 at 0.0000 0.0000 0.0000; neighbours 6 O at 2.09–2.16 Å
P ×4 at 0.6027 0.0558 0.7030; neighbours 4 O at 1.50–1.60 Å
P ×4 at 0.8870 0.7955 0.6932; neighbours 4 O at 1.51–1.60 Å
O ×4 at 0.8413 0.6246 0.6096; neighbours 1 P at 1.51 Å, 1 Fe at 2.09 Å, 1 Sr at 2.56 Å
O ×4 at 0.2742 0.6134 0.6348; neighbours 1 P at 1.54 Å, 2 Fe at 2.16–2.25 Å, 1 Sr at 2.63 Å
O ×4 at 0.6177 0.1798 0.5862; neighbours 1 P at 1.50 Å, 1 Fe at 2.16 Å, 1 Sr at 2.65 Å
O ×4 at 0.6832 0.8707 0.6791; neighbours 2 P at 1.60 Å, 1 Sr at 3.35 Å
O ×4 at 0.4022 0.4868 0.1953; neighbours 1 P at 1.52 Å, 1 Fe at 2.07 Å, 1 Sr at 2.72 Å
O ×4 at 0.0000 0.2156 0.1375; neighbours 1 P at 1.52 Å, 2 Fe at 2.09–2.12 Å
O ×4 at 0.9713 0.9226 0.6138; neighbours 1 P at 1.52 Å, 2 Fe at 2.11 Å
Volume 255.9 Å³ per formula unit, formation energy -2.488 eV/atom

Mn5O5F
Space group P3m1 (No. 156), 11 atoms in the conventional cell
Cell: a = 3.454 Å, c = 14.121 Å
Mn ×1 at 0.6667 0.3333 0.8628; neighbours 5 O at 1.91–1.99 Å
Mn ×1 at 0.6667 0.3333 0.5048; neighbours 4 O at 2.05–2.07 Å
Mn ×1 at 0.3333 0.6667 0.6917; neighbours 5 O at 2.05–2.40 Å
Mn ×1 at 0.3333 0.6667 0.0360; neighbours 1 F at 1.99 Å, 4 O at 2.07–2.46 Å
Mn ×1 at 0.3333 0.6667 0.3174; neighbours 1 F at 1.99 Å, 3 O at 2.08 Å
O ×1 at 0.6667 0.3333 0.7263; neighbours 4 Mn at 1.93–2.05 Å
O ×1 at 0.6667 0.3333 0.3593; neighbours 4 Mn at 2.05–2.08 Å
O ×1 at 0.6667 0.3333 0.9978; neighbours 4 Mn at 1.91–2.07 Å
O ×1 at 0.3333 0.6667 0.8616; neighbours 5 Mn at 1.99–2.46 Å
O ×1 at 0.3333 0.6667 0.5449; neighbours 4 Mn at 2.07 Å
F ×1 at 0.3333 0.6667 0.1766; neighbours 2 Mn at 1.99 Å
Volume 145.9 Å³ per formula unit, formation energy -2.126 eV/atom

Nb3V3Ir2
Space group R32 (No. 155), 24 atoms in the conventional cell
Cell: a = 7.013 Å, c = 8.610 Å
Nb ×9 at 0.2528 0.2528 0.0000; neighbours 6 V at 2.48–3.07 Å, 4 Ir at 2.75–2.80 Å, 4 Nb at 3.03–3.07 Å
V ×9 at 0.4202 0.0869 0.8333; neighbours 6 Nb at 2.48–3.07 Å, 4 Ir at 2.74–2.79 Å, 4 V at 2.99–3.06 Å
Ir ×6 at 0.6667 0.3333 0.0809; neighbours 6 V at 2.74–2.79 Å, 6 Nb at 2.75–2.80 Å
Volume 122.2 Å³ per formula unit, formation energy -0.444 eV/atom

MgFeSb4O12
Space group P1 (No. 1), 18 atoms in the conventional cell
Cell: a = 5.156 Å, b = 5.351 Å, c = 7.480 Å, α = 93.61 °, β = 90.11 °, γ = 90.16 °
Mg ×1 at 0.5026 0.8976 0.7995; neighbours 6 O at 2.00–2.24 Å
Fe ×1 at 0.9990 0.5385 0.7309; neighbours 6 O at 2.02–2.34 Å
Sb ×1 at 0.0012 0.9879 0.0285; neighbours 6 O at 1.90–2.06 Å
Sb ×1 at 0.4986 0.4565 0.4969; neighbours 6 O at 1.90–2.06 Å
Sb ×1 at 0.9952 0.9729 0.5008; neighbours 6 O at 1.90–2.06 Å
Sb ×1 at 0.5062 0.4698 0.0269; neighbours 6 O at 1.90–2.06 Å
O ×1 at 0.2950 0.7647 0.5842; neighbours 1 Mg at 2.02 Å, 2 Sb at 2.03 Å, 1 Fe at 2.27 Å
O ×1 at 0.1314 0.9681 0.2646; neighbours 2 Sb at 1.90 Å
O ×1 at 0.3122 0.1674 0.9430; neighbours 2 Sb at 1.97–1.99 Å, 1 Mg at 2.00 Å
O ×1 at 0.1926 0.2730 0.5821; neighbours 2 Sb at 1.96–1.98 Å, 1 Fe at 2.02 Å
O ×1 at 0.8307 0.3065 0.0646; neighbours 2 Sb at 1.92 Å
O ×1 at 0.3669 0.4757 0.2614; neighbours 2 Sb at 1.90 Å
O ×1 at 0.6081 0.4916 0.7627; neighbours 1 Fe at 2.05 Å, 2 Sb at 2.06 Å, 1 Mg at 2.24 Å
O ×1 at 0.2095 0.6823 0.9425; neighbours 1 Fe at 2.03 Å, 2 Sb at 2.03 Å, 1 Mg at 2.22 Å
O ×1 at 0.8242 0.6417 0.4773; neighbours 2 Sb at 1.96–1.97 Å, 1 Fe at 2.20 Å
O ×1 at 0.6771 0.8012 0.0497; neighbours 2 Sb at 1.96–1.98 Å, 1 Mg at 2.17 Å
O ×1 at 0.8829 0.9622 0.7642; neighbours 1 Mg at 2.01 Å, 2 Sb at 2.06 Å, 1 Fe at 2.34 Å
O ×1 at 0.6727 0.1398 0.4604; neighbours 2 Sb at 1.92 Å
Volume 205.9 Å³ per formula unit, formation energy -1.714 eV/atom

---

Relaxed crystal structures (±0.05 eV per atom)

### RbMg6HfO7
Space group P4mm (No. 99), 15 atoms in the conventional cell
Cell: a = 4.183 Å, c = 12.599 Å
Rb ×1 at 0.0000 0.0000 0.9772; neighbours 4 O at 2.67 Å
Hf ×1 at 0.0000 0.0000 0.4623; neighbours 5 O at 1.96–2.10 Å
Mg ×1 at 0.5000 0.5000 0.1048; neighbours 5 O at 2.09–2.44 Å
Mg ×1 at 0.5000 0.5000 0.4644; neighbours 6 O at 2.09–2.13 Å
Mg ×2 at 0.5000 0.0000 0.6623; neighbours 3 O at 2.12–2.39 Å
Mg ×2 at 0.5000 0.0000 0.2583; neighbours 5 O at 1.88–2.18 Å
O ×1 at 0.0000 0.0000 0.3069; neighbours 1 Hf at 1.96 Å, 4 Mg at 2.18 Å
O ×1 at 0.5000 0.5000 0.6336; neighbours 5 Mg at 2.12 Å
O ×1 at 0.5000 0.5000 0.2984; neighbours 6 Mg at 2.09–2.44 Å
O ×2 at 0.5000 0.0000 0.1092; neighbours 3 Mg at 1.88–2.09 Å, 2 Rb at 2.67 Å
O ×2 at 0.5000 0.0000 0.4725; neighbours 3 Mg at 2.09–2.39 Å, 2 Hf at 2.10 Å
Volume 220.5 Å³ per formula unit, formation energy -35.92 eV per formula unit

### Ca5Si2N6
Space group C2/m (No. 12), 52 atoms in the conventional cell
Cell: a = 6.232 Å, b = 9.968 Å, c = 11.953 Å, β = 99.17 °
Ca ×8 at 0.5534 0.1748 0.7611; neighbours 6 N at 2.36–2.79 Å
Ca ×4 at 0.0874 0.0000 0.7081; neighbours 5 N at 2.38–2.57 Å
Ca ×4 at 0.5000 0.3128 0.0000; neighbours 6 N at 2.44–2.93 Å
Ca ×4 at 0.5000 0.2581 0.5000; neighbours 6 N at 2.32–2.89 Å
Si ×4 at 0.3501 0.0000 0.9253; neighbours 4 N at 1.73–1.83 Å, 1 Si at 2.37 Å
Si ×4 at 0.6760 0.0000 0.5684; neighbours 4 N at 1.73–1.82 Å, 1 Si at 2.52 Å
N ×8 at 0.2420 0.8533 0.8621; neighbours 1 Si at 1.73 Å, 5 Ca at 2.36–2.68 Å
N ×8 at 0.8013 0.1445 0.6268; neighbours 1 Si at 1.73 Å, 5 Ca at 2.32–2.74 Å
N ×4 at 0.3912 0.0000 0.5854; neighbours 2 Si at 1.82 Å, 5 Ca at 2.57–2.89 Å
N ×4 at 0.3565 0.0000 0.0745; neighbours 2 Si at 1.78–1.83 Å, 4 Ca at 2.62–2.93 Å
Volume 183.3 Å³ per formula unit, formation energy -16.41 eV per formula unit

### RbMg
Space group Amm2 (No. 38), 12 atoms in the conventional cell
Cell: a = 5.301 Å, b = 11.583 Å, c = 10.190 Å
Rb ×2 at 0.0000 0.0000 0.1083; neighbours 6 Mg at 4.03–4.48 Å, 10 Rb at 4.71–5.30 Å
Rb ×4 at 0.5000 0.8091 0.7582; neighbours 6 Mg at 3.97–4.04 Å, 9 Rb at 4.42–5.30 Å
Mg ×4 at 0.0000 0.8684 0.4749; neighbours 3 Mg at 3.05–3.10 Å, 6 Rb at 3.98–4.48 Å
Mg ×2 at 0.5000 0.0000 0.4260; neighbours 4 Mg at 3.10 Å, 6 Rb at 3.97–4.18 Å
Volume 104.3 Å³ per formula unit, formation energy 0.40 eV per formula unit

---

Crystal structures of RbMg14HfO15 (±5 kcal/mol)

A) Pmm2, 380.5 Å³ per formula unit, energy above the lowest 0.0 kcal/mol
   Rb: 5 O at 2.66–2.95 Å
   Hf: 5 O at 1.98–2.69 Å
   Mg: 3 to 6 O at 1.91–2.28 Å
   O: 3 to 6 Mg at 1.91–2.28 Å, 0 to 2 Rb at 2.66–2.95 Å, 0 to 2 Hf at 1.98–2.69 Å
B) Pmm2, 329.4 Å³ per formula unit, energy above the lowest 62.8 kcal/mol
   Rb: 10 O at 2.26–3.53 Å
   Hf: 5 O at 2.08–2.23 Å
   Mg: 4 to 6 O at 1.88–2.52 Å
   O: 3 to 6 Mg at 1.88–2.52 Å, 0 to 2 Rb at 2.26–3.53 Å, 0 to 2 Hf at 2.08–2.23 Å
C) Pm, 388.2 Å³ per formula unit, energy above the lowest 12.9 kcal/mol
   Rb: 4 O at 2.71–2.95 Å
   Hf: 5 O at 1.99–2.17 Å
   Mg: 3 to 5 O at 1.88–2.20 Å
   O: 2 to 5 Mg at 1.88–2.20 Å, 0 to 2 Hf at 1.99–2.17 Å, 0 to 2 Rb at 2.71–2.95 Å
D) Pmm2, 325.1 Å³ per formula unit, energy above the lowest 68.4 kcal/mol
   Rb: 9 O at 2.27–3.55 Å
   Hf: 6 O at 2.11–2.18 Å
   Mg: 4 to 6 O at 1.93–2.57 Å
   O: 4 to 6 Mg at 1.93–2.57 Å, 0 to 2 Hf at 2.11–2.18 Å, 0 to 2 Rb at 2.27–3.55 Å

---

Mixtures of solids and their lowest-energy products at 0 K

HfS2 + B2S3: no products of lower energy found

Sb2S3 + 2 Al -> 2 Sb + Al2S3
Formation energies (kJ/mol): Sb2S3 -147; Al 0; Sb 0; Al2S3 -638.
ΔE = 2×(0) + 1×(-638) − 1×(-147) − 2×(0) = -491 ± 20 kJ/mol

ErCl3 + Fe: no products of lower energy found

5 RbF + 10 EuF3 -> Rb2EuF5 + 3 RbEu3F10
Formation energies (kJ/mol): RbF -557.6; EuF3 -1608.7; Rb2EuF5 -2761.6; RbEu3F10 -5417.9.
ΔE = 1×(-2761.6) + 3×(-5417.9) − 5×(-557.6) − 10×(-1608.7) ≈ -140 ± 30 kJ/mol

PBr3 + TcBr4: no products of lower energy found

PdI2 + TmI3: no products of lower energy found

---

Median bond lengths in relaxed crystals

bond: Hf–S, Hf–S
neighbours: 6, 7
average length, median (Å): 2.53, 2.60
average length, middle 80% (Å): 2.50–2.57, 2.59–2.63
crystals: 34, 13
example: CoHf3S6, Y2HfS5